Crystal structures (computed, from a machine-learned potential, ±3 kJ/mol per atom)

### Na3Ca2TaO6
Space group Fddd (No. 70), 96 atoms in the conventional cell
Cell: a = 6.564 Å, b = 9.448 Å, c = 19.549 Å
Na ×8; neighbours 6 O at 2.36–2.72 Å
Na ×16; neighbours 6 O at 2.39–2.56 Å
Ca ×16; neighbours 6 O at 2.30–2.35 Å
Ta ×8; neighbours 6 O at 2.00 Å
O ×16; neighbours 1 Ta at 2.00 Å, 2 Ca at 2.30 Å, 3 Na at 2.39–2.72 Å
O ×32; neighbours 1 Ta at 2.02 Å, 2 Ca at 2.34 Å, 3 Na at 2.36–2.56 Å
Volume 151.6 Å³ per formula unit, formation energy -3263 kJ/mol

---

### Na2Ca2Ta3O10
Space group I4/mmm (No. 139), 34 atoms in the conventional cell
Cell: a = 3.940 Å, c = 28.277 Å
Na ×4; neighbours 9 O at 2.24–2.95 Å
Ca ×4; neighbours 12 O at 2.56–2.91 Å
Ta ×4; neighbours 6 O at 1.84–2.13 Å
Ta ×2; neighbours 6 O at 1.95–1.97 Å
O ×4; neighbours 2 Ta at 1.95–2.13 Å, 4 Ca at 2.79 Å
O ×4; neighbours 1 Ta at 1.84 Å, 5 Na at 2.24–2.79 Å
O ×8; neighbours 2 Ta at 1.99 Å, 2 Ca at 2.56 Å, 2 Na at 2.95 Å
O ×4; neighbours 2 Ta at 1.97 Å, 4 Ca at 2.91 Å
Volume 219.5 Å³ per formula unit, formation energy -4894 kJ/mol
Same arrangement of atoms: Na2La2Ti3O10, Na2Eu2Ti3O10, Na2Sm2Ti3O10, Na2Nd2Ti3O10

---

Crystal structures (±0.03 eV per atom)

### NaCa9Ti9TaO30
Space group Pm (No. 6), 100 atoms in the conventional cell
Cell: a = 5.365 Å, b = 38.108 Å, c = 5.444 Å, β = 90.06 °
Na ×1 at 0.5000 0.0000 0.4866; neighbours 10 O at 2.33–3.03 Å
Na ×1 at 0.9988 0.0000 0.9825; neighbours 9 O at 2.30–2.92 Å
Ca ×2 at 0.9884 0.6993 0.0435; neighbours 10 O at 2.35–3.11 Å
Ca ×1 at 0.9885 0.5000 0.0434; neighbours 10 O at 2.35–3.10 Å
Ca ×2 at 0.9905 0.1017 0.0465; neighbours 10 O at 2.36–3.12 Å
Ca ×1 at 0.5034 0.5000 0.5379; neighbours 10 O at 2.30–3.10 Å
Ca ×2 at 0.5038 0.6993 0.5381; neighbours 10 O at 2.31–3.10 Å
Ca ×2 at 0.5092 0.1019 0.5418; neighbours 10 O at 2.35–3.10 Å
Ca ×2 at 0.4928 0.7987 0.4613; neighbours 10 O at 2.35–3.05 Å
Ca ×2 at 0.4892 0.5996 0.4567; neighbours 10 O at 2.35–3.10 Å
Ca ×2 at 0.0036 0.5996 0.9607; neighbours 10 O at 2.30–3.10 Å
Ca ×2 at 0.0056 0.7987 0.9619; neighbours 10 O at 2.32–3.08 Å
Ta ×2 at 0.4934 0.9496 0.0100; neighbours 6 O at 1.90–2.05 Å
Ti ×2 at 0.9893 0.7494 0.5042; neighbours 6 O at 1.89–2.04 Å
Ti ×2 at 0.9888 0.6502 0.5031; neighbours 6 O at 1.89–2.04 Å
Ti ×2 at 0.9879 0.5495 0.5031; neighbours 6 O at 1.89–2.04 Å
Ti ×2 at 0.0026 0.0487 0.5143; neighbours 6 O at 1.87–2.05 Å
Ti ×2 at 0.4884 0.7487 0.9991; neighbours 6 O at 1.88–2.02 Å
Ti ×2 at 0.4878 0.5501 0.9968; neighbours 6 O at 1.89–2.03 Å
Ti ×2 at 0.4886 0.3513 0.9970; neighbours 6 O at 1.89–2.03 Å
Ti ×2 at 0.4983 0.1523 0.0087; neighbours 6 O at 1.89–2.02 Å
Ti ×2 at 0.0035 0.8502 0.5107; neighbours 6 O at 1.89–2.04 Å
O ×2 at 0.9287 0.7988 0.5160; neighbours 2 Ti at 1.91–2.00 Å, 4 Ca at 2.36–3.04 Å
O ×2 at 0.9290 0.5996 0.5173; neighbours 2 Ti at 1.94–1.96 Å, 4 Ca at 2.38–3.06 Å
O ×1 at 0.9353 0.0000 0.5155; neighbours 2 Ti at 1.89 Å, 4 Na at 2.34–3.03 Å
O ×2 at 0.7951 0.7413 0.7891; neighbours 2 Ti at 1.89–2.02 Å, 3 Ca at 2.36–2.64 Å
O ×2 at 0.7963 0.5421 0.7898; neighbours 2 Ti at 1.89–2.03 Å, 3 Ca at 2.35–2.63 Å
O ×2 at 0.7961 0.3428 0.7898; neighbours 2 Ti at 1.89–2.03 Å, 3 Ca at 2.35–2.63 Å
O ×2 at 0.7929 0.1434 0.7864; neighbours 2 Ti at 1.90–2.02 Å, 3 Ca at 2.38–2.66 Å
O ×2 at 0.7909 0.0599 0.7821; neighbours 1 Ti at 1.90 Å, 1 Ta at 2.05 Å, 2 Ca at 2.40–2.56 Å, 1 Na at 2.76 Å
O ×2 at 0.7136 0.7413 0.2891; neighbours 2 Ti at 1.91–2.01 Å, 3 Ca at 2.38–2.66 Å
O ×2 at 0.7140 0.6573 0.2901; neighbours 2 Ti at 1.89–2.03 Å, 3 Ca at 2.38–2.67 Å
O ×2 at 0.7142 0.5419 0.2902; neighbours 2 Ti at 1.89–2.03 Å, 3 Ca at 2.38–2.67 Å
O ×2 at 0.7106 0.1433 0.2849; neighbours 2 Ti at 1.92–2.01 Å, 3 Ca at 2.37–2.68 Å
O ×2 at 0.7108 0.9400 0.2849; neighbours 1 Ta at 1.93 Å, 1 Ti at 2.05 Å, 2 Ca at 2.39–2.54 Å, 1 Na at 2.78 Å
O ×2 at 0.5769 0.7990 0.0163; neighbours 2 Ti at 1.90–1.98 Å, 4 Ca at 2.32–3.08 Å
O ×2 at 0.5784 0.5996 0.0186; neighbours 2 Ti at 1.93–1.95 Å, 4 Ca at 2.30–3.10 Å
O ×1 at 0.5705 0.0000 0.0119; neighbours 2 Ta at 1.96 Å, 3 Na at 2.30–2.88 Å
O ×1 at 0.4284 0.5000 0.9815; neighbours 2 Ti at 1.94 Å, 4 Ca at 2.38–3.06 Å
O ×2 at 0.4279 0.3007 0.9813; neighbours 2 Ti at 1.92–1.96 Å, 4 Ca at 2.38–3.06 Å
O ×2 at 0.4246 0.8986 0.9776; neighbours 1 Ta at 1.99 Å, 1 Ti at 1.99 Å, 4 Ca at 2.36–3.10 Å
O ×2 at 0.2935 0.8411 0.7059; neighbours 2 Ti at 1.92–2.00 Å, 3 Ca at 2.35–2.63 Å
O ×2 at 0.2952 0.7567 0.7096; neighbours 2 Ti at 1.91–2.00 Å, 3 Ca at 2.35–2.63 Å
O ×2 at 0.2966 0.5575 0.7092; neighbours 2 Ti at 1.89–2.02 Å, 3 Ca at 2.35–2.63 Å
O ×2 at 0.2965 0.6417 0.7092; neighbours 2 Ti at 1.89–2.02 Å, 3 Ca at 2.35–2.63 Å
O ×2 at 0.2972 0.0450 0.6965; neighbours 1 Ti at 1.87 Å, 1 Ta at 2.01 Å, 2 Na at 2.33–2.82 Å, 1 Ca at 2.59 Å
O ×2 at 0.2122 0.8410 0.2052; neighbours 2 Ti at 1.89–2.04 Å, 3 Ca at 2.36–2.63 Å
O ×2 at 0.2146 0.6415 0.2080; neighbours 2 Ti at 1.89–2.04 Å, 3 Ca at 2.38–2.67 Å
O ×2 at 0.2149 0.7569 0.2084; neighbours 2 Ti at 1.88–2.04 Å, 3 Ca at 2.37–2.66 Å
O ×2 at 0.2146 0.4423 0.2081; neighbours 2 Ti at 1.89–2.04 Å, 3 Ca at 2.38–2.67 Å
O ×2 at 0.1985 0.0450 0.1996; neighbours 1 Ta at 1.90 Å, 1 Ti at 2.02 Å, 2 Na at 2.34–2.83 Å, 1 Ca at 2.57 Å
O ×2 at 0.0777 0.6992 0.4797; neighbours 2 Ti at 1.93–1.98 Å, 4 Ca at 2.31–3.11 Å
O ×1 at 0.0780 0.5000 0.4801; neighbours 2 Ti at 1.95 Å, 4 Ca at 2.30–3.10 Å
O ×2 at 0.0753 0.1014 0.4794; neighbours 2 Ti at 1.89–2.05 Å, 4 Ca at 2.35–3.12 Å
Volume 556.4 Å³ per formula unit, formation energy -169.92 eV per formula unit

### Na2Ca3Ti3Ta2O15
Space group P1 (No. 1), 100 atoms in the conventional cell
Cell: a = 5.382 Å, b = 5.461 Å, c = 38.649 Å, α = 89.91 °, β = 89.95 °, γ = 89.94 °
Na: neighbours 9 to 10 O at 2.30–3.03 Å
Ca: neighbours 10 to 11 O at 2.32–3.15 Å
Ta: neighbours 6 O at 1.90–2.05 Å
Ti: neighbours 6 O at 1.76–2.23 Å
O: neighbours 0 to 2 Ti at 1.76–2.23 Å, 0 to 4 Ca at 2.32–3.15 Å, 0 to 2 Ta at 1.90–2.05 Å, 0 to 4 Na at 2.30–3.03 Å
Volume 284.0 Å³ per formula unit, formation energy -80.66 eV per formula unit

### Na9CaTiTa9O30
Space group Pm (No. 6), 100 atoms in the conventional cell
Cell: a = 5.442 Å, b = 38.700 Å, c = 5.506 Å, β = 90.03 °
Na ×2 at 0.9612 0.4006 0.9858; neighbours 9 O at 2.34–2.89 Å
Na ×2 at 0.9641 0.2003 0.9998; neighbours 9 O at 2.34–2.84 Å
Na ×1 at 0.9596 0.0000 0.0193; neighbours 9 O at 2.36–2.91 Å
Na ×2 at 0.4550 0.2004 0.5016; neighbours 9 O at 2.34–2.84 Å
Na ×2 at 0.4579 0.4006 0.4870; neighbours 9 O at 2.36–2.88 Å
Na ×1 at 0.4596 0.0000 0.5186; neighbours 9 O at 2.36–2.92 Å
Na ×2 at 0.4538 0.3005 0.5300; neighbours 8 O at 2.41–2.68 Å
Na ×2 at 0.4539 0.8998 0.4706; neighbours 8 O at 2.41–2.68 Å
Na ×2 at 0.9668 0.3006 0.0314; neighbours 8 O at 2.40–2.68 Å
Na ×2 at 0.9665 0.1002 0.9698; neighbours 8 O at 2.40–2.67 Å
Ca ×1 at 0.4520 0.5000 0.5373; neighbours 9 O at 2.39–3.10 Å
Ca ×1 at 0.9681 0.5000 0.0455; neighbours 9 O at 2.38–3.13 Å
Ta ×2 at 0.9591 0.3522 0.5064; neighbours 6 O at 1.94–2.02 Å
Ta ×2 at 0.9579 0.0503 0.4949; neighbours 6 O at 1.94–2.02 Å
Ta ×2 at 0.9574 0.8493 0.4902; neighbours 6 O at 1.92–2.04 Å
Ta ×2 at 0.9560 0.7486 0.5102; neighbours 6 O at 1.92–2.04 Å
Ta ×2 at 0.4645 0.4490 0.0095; neighbours 6 O at 1.90–2.09 Å
Ta ×2 at 0.4620 0.2497 0.0105; neighbours 6 O at 1.92–2.03 Å
Ta ×2 at 0.4632 0.3493 0.0060; neighbours 6 O at 1.93–2.02 Å
Ta ×2 at 0.4619 0.0500 0.9950; neighbours 6 O at 1.94–2.02 Å
Ta ×2 at 0.4635 0.1497 0.9908; neighbours 6 O at 1.92–2.03 Å
Ti ×2 at 0.9528 0.4506 0.5161; neighbours 6 O at 1.86–2.12 Å
O ×1 at 0.8865 0.5000 0.4751; neighbours 2 Ti at 1.96 Å, 3 Ca at 2.39–3.10 Å
O ×2 at 0.8940 0.3008 0.4799; neighbours 2 Ta at 1.95–2.02 Å, 2 Na at 2.41–2.50 Å
O ×2 at 0.8931 0.1002 0.5209; neighbours 2 Ta at 1.97–1.99 Å, 2 Na at 2.41–2.50 Å
O ×2 at 0.0250 0.4013 0.5069; neighbours 1 Ta at 1.94 Å, 1 Ti at 1.95 Å, 3 Na at 2.36–2.89 Å
O ×2 at 0.7509 0.1568 0.7948; neighbours 2 Ta at 1.92–2.03 Å, 3 Na at 2.34–2.84 Å
O ×2 at 0.7506 0.9567 0.7948; neighbours 2 Ta at 1.94–2.02 Å, 3 Na at 2.37–2.76 Å
O ×2 at 0.1727 0.4596 0.7745; neighbours 1 Ti at 1.89 Å, 1 Ta at 2.09 Å, 2 Ca at 2.43–2.54 Å, 1 Na at 2.81 Å
O ×2 at 0.6685 0.2440 0.7069; neighbours 2 Ta at 1.92–2.03 Å, 3 Na at 2.34–2.84 Å
O ×2 at 0.7553 0.4453 0.1985; neighbours 1 Ta at 1.90 Å, 1 Ti at 2.06 Å, 2 Na at 2.37–2.85 Å, 1 Ca at 2.56 Å
O ×2 at 0.7500 0.3575 0.2067; neighbours 2 Ta at 1.94–2.01 Å, 3 Na at 2.36–2.77 Å
O ×2 at 0.7511 0.2439 0.2065; neighbours 2 Ta at 1.92–2.03 Å, 3 Na at 2.34–2.84 Å
O ×2 at 0.6682 0.1569 0.2944; neighbours 2 Ta at 1.92–2.03 Å, 3 Na at 2.34–2.84 Å
O ×2 at 0.6688 0.9568 0.2944; neighbours 2 Ta at 1.94–2.01 Å, 3 Na at 2.37–2.76 Å
O ×1 at 0.5373 0.5000 0.9684; neighbours 2 Ta at 2.03 Å, 3 Ca at 2.38–3.13 Å
O ×2 at 0.5286 0.3004 0.9800; neighbours 2 Ta at 1.93–2.00 Å, 2 Na at 2.40–2.51 Å
O ×2 at 0.5280 0.8999 0.0221; neighbours 2 Ta at 1.96–1.98 Å, 2 Na at 2.40–2.50 Å
O ×2 at 0.3941 0.2003 0.0002; neighbours 2 Ta at 1.95–1.99 Å, 3 Na at 2.34–2.78 Å
O ×2 at 0.3913 0.4005 0.0051; neighbours 2 Ta at 1.92–2.02 Å, 3 Na at 2.34–2.88 Å
O ×1 at 0.3925 0.0000 0.9932; neighbours 2 Ta at 1.97 Å, 3 Na at 2.36–2.92 Å
O ×2 at 0.6673 0.5549 0.6961; neighbours 1 Ti at 1.86 Å, 1 Ta at 2.05 Å, 2 Na at 2.36–2.84 Å, 1 Ca at 2.58 Å
O ×2 at 0.1713 0.2574 0.7849; neighbours 2 Ta at 1.93–2.03 Å, 3 Na at 2.42–2.75 Å
O ×2 at 0.1717 0.3438 0.7842; neighbours 2 Ta at 1.94–2.01 Å, 3 Na at 2.43–2.71 Å
O ×2 at 0.2495 0.9430 0.7169; neighbours 2 Ta at 1.94–2.02 Å, 3 Na at 2.42–2.72 Å
O ×2 at 0.2494 0.1434 0.7167; neighbours 2 Ta at 1.92–2.04 Å, 3 Na at 2.42–2.74 Å
O ×2 at 0.2479 0.4598 0.2746; neighbours 1 Ta at 1.92 Å, 1 Ti at 2.12 Å, 2 Ca at 2.40–2.52 Å, 1 Na at 2.81 Å
O ×2 at 0.2495 0.3439 0.2840; neighbours 2 Ta at 1.93–2.02 Å, 3 Na at 2.43–2.71 Å
O ×2 at 0.1707 0.8566 0.2162; neighbours 2 Ta at 1.92–2.03 Å, 3 Na at 2.42–2.74 Å
O ×2 at 0.2497 0.2572 0.2844; neighbours 2 Ta at 1.92–2.04 Å, 3 Na at 2.42–2.74 Å
O ×2 at 0.1708 0.0570 0.2165; neighbours 2 Ta at 1.94–2.02 Å, 3 Na at 2.42–2.71 Å
O ×2 at 0.6696 0.3576 0.7079; neighbours 2 Ta at 1.94–2.01 Å, 3 Na at 2.36–2.76 Å
O ×2 at 0.0242 0.2005 0.5011; neighbours 2 Ta at 1.96–2.01 Å, 3 Na at 2.34–2.78 Å
O ×1 at 0.0261 0.0000 0.4941; neighbours 2 Ta at 1.98 Å, 3 Na at 2.36–2.91 Å
Volume 579.7 Å³ per formula unit, formation energy -147.79 eV per formula unit